Relaxed crystal structures (computed, ±5 kJ/mol per atom)

### In3AsSe3
Space group Cm (No. 8), 14 atoms in the conventional cell
Cell: a = 13.729 Å, b = 4.123 Å, c = 7.174 Å, β = 100.22 °
In ×2; neighbours 1 As at 2.58 Å, 3 Se at 2.60–2.61 Å
In ×2; neighbours 3 Se at 2.51–2.65 Å, 1 As at 2.62 Å
In ×2; neighbours 2 Se at 2.51–2.64 Å, 2 As at 2.60 Å
As ×2; neighbours 4 In at 2.58–2.62 Å
Se ×2; neighbours 2 In at 2.51 Å
Se ×2; neighbours 3 In at 2.61–2.64 Å
Se ×2; neighbours 3 In at 2.60–2.65 Å
Volume 199.8 Å³ per formula unit, formation energy -374 kJ/mol

---

### In4As3Se
Space group I-42m (No. 121), 16 atoms in the conventional cell
Cell: a = 6.143 Å, c = 12.287 Å
In ×8; neighbours 3 As at 2.63 Å, 1 Se at 2.73 Å
As ×2; neighbours 4 In at 2.63 Å
As ×4; neighbours 4 In at 2.64 Å
Se ×2; neighbours 4 In at 2.73 Å
Volume 231.8 Å³ per formula unit, formation energy -220 kJ/mol
Same arrangement of atoms: Li3SbS4

---

### In2AsSe
Space group P-4m2 (No. 115), 4 atoms in the conventional cell
Cell: a = 4.430 Å, c = 6.163 Å
In ×2; neighbours 2 As at 2.66 Å, 2 Se at 2.73 Å
As ×1; neighbours 4 In at 2.66 Å
Se ×1; neighbours 4 In at 2.73 Å
Volume 121.0 Å³ per formula unit, formation energy -92 kJ/mol
Same arrangement of atoms: ZnGeP2, CuFeS2, AlBN2, B2AsP

---

### ZnIn3AsSe4
Space group P1 (No. 1), 9 atoms in the conventional cell
Cell: a = 5.768 Å, b = 7.054 Å, c = 7.085 Å, α = 80.75 °, β = 65.99 °, γ = 66.09 °
Zn ×1; neighbours 1 As at 2.46 Å, 3 Se at 2.46 Å
In ×1; neighbours 1 As at 2.58 Å, 3 Se at 2.59–2.62 Å
In ×1; neighbours 1 As at 2.58 Å, 3 Se at 2.59–2.62 Å
In ×1; neighbours 1 As at 2.58 Å, 3 Se at 2.59–2.61 Å
As ×1; neighbours 1 Zn at 2.46 Å, 3 In at 2.58 Å
Se ×1; neighbours 1 Zn at 2.46 Å, 2 In at 2.59 Å
Se ×1; neighbours 1 Zn at 2.47 Å, 2 In at 2.59 Å
Se ×1; neighbours 1 Zn at 2.48 Å, 2 In at 2.59 Å
Se ×1; neighbours 3 In at 2.61 Å
Volume 240.7 Å³ per formula unit, formation energy -570 kJ/mol

---

### ZnIn2SnAs4
Space group I-42m (No. 121), 16 atoms in the conventional cell
Cell: a = 5.942 Å, c = 11.907 Å
Zn ×2; neighbours 4 As at 2.47 Å
In ×4; neighbours 4 As at 2.61 Å
Sn ×2; neighbours 4 As at 2.61 Å
As ×8; neighbours 1 Zn at 2.47 Å, 1 Sn at 2.61 Å, 2 In at 2.61 Å
Volume 210.2 Å³ per formula unit, formation energy -227 kJ/mol
Same arrangement of atoms: CoCu2SiS4, Cu2ZnSnTe4, CdCu2SnSe4, CoCu2SnS4

---

### In2AsTe
Space group P-4m2 (No. 115), 4 atoms in the conventional cell
Cell: a = 4.534 Å, c = 6.524 Å
In ×2; neighbours 2 As at 2.67 Å, 2 Te at 2.93 Å
Te ×1; neighbours 4 In at 2.93 Å
As ×1; neighbours 4 In at 2.67 Å
Volume 134.1 Å³ per formula unit, formation energy -49 kJ/mol
Same arrangement of atoms: ZnGeP2, B2AsP, CaZnSe2, Hg2SeS

---

### IrAs3
Space group Im-3 (No. 204), 32 atoms in the conventional cell
Cell: a = 8.456 Å
As ×24; neighbours 2 Ir at 2.44 Å, 2 As at 2.46–2.57 Å
Ir ×8; neighbours 6 As at 2.44 Å
Volume 75.6 Å³ per formula unit, formation energy -184 kJ/mol
Same arrangement of atoms: RhP3, IrP3, RhAs3, CoAs3

---

### KIr2As2
Space group I4/mmm (No. 139), 10 atoms in the conventional cell
Cell: a = 3.988 Å, c = 13.185 Å
K ×2; neighbours 8 As at 3.39 Å, 8 Ir at 3.85 Å, 4 K at 3.99 Å
As ×4; neighbours 4 Ir at 2.44 Å, 4 K at 3.39 Å
Ir ×4; neighbours 4 As at 2.44 Å, 4 Ir at 2.82 Å, 4 K at 3.85 Å
Volume 104.9 Å³ per formula unit, formation energy -198 kJ/mol
Same arrangement of atoms: BaMn2P2

---

Relaxed crystal structures (±1.2 kcal/mol per atom)

### RbIr2As2
Space group I4/mmm (No. 139), 10 atoms in the conventional cell
Cell: a = 3.994 Å, c = 13.753 Å
Rb ×2 at 0.0000 0.0000 0.0000; neighbours 8 As at 3.48 Å, 8 Ir at 3.98 Å, 4 Rb at 3.99 Å
As ×4 at 0.0000 0.0000 0.3520; neighbours 4 Ir at 2.44 Å, 4 Rb at 3.48 Å
Ir ×4 at 0.0000 0.5000 0.2500; neighbours 4 As at 2.44 Å, 4 Ir at 2.82 Å, 4 Rb at 3.98 Å
Volume 109.7 Å³ per formula unit, formation energy −49 kcal/mol

### IrAsS
Space group P2_13 (No. 198), 12 atoms in the conventional cell
Cell: a = 5.770 Å
As ×4 at 0.6174 0.3826 0.8826; neighbours 1 S at 2.30 Å, 3 Ir at 2.43 Å
Ir ×4 at 0.9964 0.0036 0.5036; neighbours 3 S at 2.40 Å, 3 As at 2.43 Å
S ×4 at 0.3871 0.6129 0.1129; neighbours 1 As at 2.30 Å, 3 Ir at 2.40 Å
Volume 48.0 Å³ per formula unit, formation energy −47 kcal/mol